# Relaxed crystal structures (calculated, ±0.07 eV/atom)

### ThIr3B2
Space group P6/mmm (No. 191), 6 atoms in the conventional cell
Cell: a = 5.423 Å, c = 3.242 Å
Th ×1 at 0.0000 0.0000 0.0000
B ×2 at 0.6667 0.3333 0.0000
Ir ×3 at 0.5000 0.0000 0.5000
Volume 82.6 Å³ per formula unit, formation energy -0.654 eV/atom

---

### NaAl3Si3O12
Space group Cc (No. 9), 76 atoms in the conventional cell
Cell: a = 5.241 Å, b = 9.022 Å, c = 19.262 Å, β = 90.95 °
Na ×4 at 0.8899 0.1134 0.2781
Al ×4 at 0.7882 0.6114 0.4968
Al ×4 at 0.2283 0.5709 0.9963
Al ×4 at 0.8993 0.4438 0.3569
Si ×4 at 0.1095 0.4075 0.1394
Si ×4 at 0.8853 0.7739 0.3552
Si ×4 at 0.1262 0.7374 0.1380
O ×4 at 0.1978 0.3993 0.3229
O ×4 at 0.8613 0.3297 0.1737
O ×4 at 0.8460 0.7722 0.4401
O ×4 at 0.1683 0.7277 0.0558
O ×4 at 0.9605 0.0673 0.4667
O ×4 at 0.5446 0.5159 0.0352
O ×4 at 0.7996 0.6147 0.3240
O ×4 at 0.1472 0.5726 0.1728
O ×4 at 0.9516 0.4727 0.4451
O ×4 at 0.0595 0.4272 0.0576
O ×4 at 0.1785 0.8063 0.3360
O ×4 at 0.8580 0.8098 0.1593
Volume 227.6 Å³ per formula unit, formation energy -3.028 eV/atom

---

### La21Fe8Sn7C12
Space group Fm-3m (No. 225), 192 atoms in the conventional cell
Cell: a = 16.404 Å
La ×32 at 0.1341 0.8659 0.8659
La ×48 at 0.0000 0.3314 0.1686
La ×4 at 0.0000 0.0000 0.0000
Fe ×32 at 0.1967 0.3033 0.8033
Sn ×24 at 0.0000 0.7899 0.0000
Sn ×4 at 0.5000 0.0000 0.0000
C ×48 at 0.1088 0.2500 0.2500
Volume 1103.6 Å³ per formula unit, formation energy -0.502 eV/atom

---

### LiFe4B4O12
Space group P-1 (No. 2), 42 atoms in the conventional cell
Cell: a = 5.134 Å, b = 9.022 Å, c = 11.123 Å, α = 113.60 °, β = 102.35 °, γ = 90.59 °
Li ×2 at 0.3993 0.7252 0.1238
Fe ×2 at 0.4012 0.3907 0.1270
Fe ×2 at 0.1465 0.8148 0.6231
Fe ×2 at 0.6361 0.3243 0.6302
Fe ×2 at 0.9029 0.9076 0.1229
B ×2 at 0.4024 0.0547 0.1237
B ×2 at 0.1334 0.1506 0.6358
B ×2 at 0.8936 0.5644 0.1179
B ×2 at 0.6498 0.6472 0.6230
O ×2 at 0.9114 0.6657 0.6287
O ×2 at 0.0392 0.0356 0.6743
O ×2 at 0.9454 0.2210 0.5721
O ×2 at 0.2613 0.5692 0.9052
O ×2 at 0.2216 0.3129 0.9162
O ×2 at 0.3217 0.9137 0.8257
O ×2 at 0.3985 0.1974 0.6658
O ×2 at 0.5488 0.5436 0.6701
O ×2 at 0.4699 0.7325 0.5699
O ×2 at 0.7317 0.0747 0.8749
O ×2 at 0.7282 0.8444 0.9286
O ×2 at 0.8302 0.4147 0.8319
Volume 229.3 Å³ per formula unit, formation energy -2.142 eV/atom

---

### ScMoTc2
Space group Fm-3m (No. 225), 16 atoms in the conventional cell
Cell: a = 6.290 Å
Sc ×4 at 0.5000 0.5000 0.5000
Tc ×8 at 0.7500 0.7500 0.7500
Mo ×4 at 0.0000 0.0000 0.0000
Volume 62.2 Å³ per formula unit, formation energy -0.170 eV/atom

---

### La5Si3O13
Space group P6_3/m (No. 176), 42 atoms in the conventional cell
Cell: a = 9.792 Å, c = 7.094 Å
La ×4 at 0.6667 0.3333 0.5064
La ×6 at 0.2322 0.9894 0.7500
Si ×6 at 0.3970 0.3713 0.7500
O ×6 at 0.1650 0.6901 0.7500
O ×2 at 0.0000 0.0000 0.7500
O ×6 at 0.5877 0.4799 0.7500
O ×12 at 0.3448 0.2529 0.9313
Volume 294.5 Å³ per formula unit, formation energy -3.574 eV/atom